Crystal structures of Li3NbV2O6 (calculated, machine-learned potential, ±8 kJ/mol)

1) C2/m, 107.8 Å³ per formula unit, energy above the lowest 10.4 kJ/mol; a = 15.040 Å, b = 2.869 Å, c = 11.943 Å, β = 123.2 °
   Li: 6 O at 1.94–2.29 Å
   Nb: 6 O at 2.06–2.16 Å, 2 V at 2.60 Å, 2 Nb at 2.87 Å
   V: 6 O at 1.98–2.13 Å, 2 V at 2.87 Å, 0 to 2 Nb at 2.60 Å
   O: 3 Li at 1.94–2.29 Å, 1 to 3 V at 1.98–2.13 Å, 0 to 2 Nb at 2.06–2.16 Å

2) P-1, 109.0 Å³ per formula unit, energy above the lowest 0.0 kJ/mol; a = 5.821 Å, b = 6.621 Å, c = 6.681 Å, α = 98.0 °, β = 115.8 °, γ = 102.7 °
   Li: 6 O at 1.99–2.26 Å
   Nb: 6 O at 2.06–2.15 Å, 1 Nb at 2.59 Å, 2 V at 2.77 Å
   V: 6 O at 2.00–2.07 Å, 0 to 1 V at 2.87 Å, 0 to 2 Nb at 2.77 Å
   O: 1 to 3 V at 2.00–2.07 Å, 0 to 2 Nb at 2.06–2.15 Å, 3 Li at 1.99–2.26 Å

3) P-1, 109.1 Å³ per formula unit, energy above the lowest 1.4 kJ/mol; a = 5.821 Å, b = 6.031 Å, c = 6.612 Å, α = 105.0 °, β = 102.7 °, γ = 90.0 °
   Li: 6 O at 2.01–2.31 Å
   Nb: 6 O at 2.06–2.16 Å, 1 Nb at 2.59 Å, 2 V at 2.77 Å
   V: 6 O at 1.99–2.07 Å, 0 to 1 V at 2.85 Å, 0 to 2 Nb at 2.77 Å
   O: 3 Li at 2.01–2.31 Å, 1 to 3 V at 1.99–2.07 Å, 0 to 2 Nb at 2.06–2.16 Å

---

Crystal structures of Li3Ni (±7 meV/atom)

1) P6_3/mmc, 56.7 Å³ per formula unit, energy above the lowest 5 meV/atom; a = 5.437 Å, c = 4.429 Å
   Li (0.351, 0.175, 0.750): 8 Li at 2.58–2.86 Å, 4 Ni at 2.67–2.72 Å
   Ni (0.667, 0.333, 0.250): 12 Li at 2.67–2.72 Å

2) I4/mmm, 55.9 Å³ per formula unit, energy above the lowest 0 meV/atom; a = 3.956 Å, c = 7.151 Å
   Li (0.500, 0.000, 0.750): 4 Ni at 2.67 Å, 8 Li at 2.67–2.80 Å
   Li (0.500, 0.500, 0.000): 8 Li at 2.67 Å, 4 Ni at 2.80 Å
   Ni (0.500, 0.500, 0.500): 12 Li at 2.67–2.80 Å

---

Crystal structures of Li3Ni2SbO6 (±8 kJ/mol)

a) C2/m, 112.8 Å³ per formula unit, energy above the lowest 134.3 kJ/mol; a = 12.549 Å, b = 3.022 Å, c = 6.118 Å, β = 103.5 °
   Li (0.500, 0.500, 0.000): 6 O at 1.99–2.28 Å
   Li (0.676, 0.000, 0.300): 6 O at 2.04–2.42 Å
   Ni (0.672, 0.000, 0.853): 6 O at 2.02–2.17 Å
   Sb (0.500, 0.500, 0.500): 6 O at 1.92–2.03 Å
   O (0.657, 0.500, 0.597): 1 Sb at 1.92 Å, 3 Li at 2.04–2.42 Å, 2 Ni at 2.15 Å
   O (0.837, 0.000, 0.928): 3 Li at 1.99–2.04 Å, 3 Ni at 2.02–2.04 Å
   O (0.505, 0.000, 0.282): 2 Sb at 2.03 Å, 3 Li at 2.13–2.28 Å, 1 Ni at 2.17 Å
b) C2/m, 110.5 Å³ per formula unit, energy above the lowest 0.0 kJ/mol; a = 5.153 Å, b = 8.918 Å, c = 5.106 Å, β = 109.7 °
   Li (0.500, 0.675, 0.000): 6 O at 2.12–2.18 Å
   Li (0.500, 0.000, 0.000): 6 O at 2.12–2.22 Å
   Ni (0.500, 0.834, 0.500): 6 O at 2.07–2.09 Å
   Sb (0.000, 0.000, 0.500): 6 O at 1.98 Å
   O (0.242, 0.000, 0.271): 1 Sb at 1.98 Å, 2 Ni at 2.07 Å, 3 Li at 2.18–2.22 Å
   O (0.763, 0.159, 0.267): 1 Sb at 1.99 Å, 2 Ni at 2.08 Å, 3 Li at 2.12–2.15 Å

---

Crystal structures of Li3Ni2SnO6

a) C2/m, 110.1 Å³ per formula unit, energy above the lowest 21.5 kJ/mol; a = 12.864 Å, b = 2.973 Å, c = 5.907 Å, β = 102.8 °
   Li: 6 O at 2.02–2.26 Å
   Ni: 6 O at 1.98–2.16 Å
   Sn: 6 O at 2.04–2.06 Å
   O: 3 Li at 2.02–2.26 Å, 0 to 2 Sn at 2.04–2.06 Å, 1 to 3 Ni at 1.98–2.16 Å

b) P-1, 110.6 Å³ per formula unit, energy above the lowest 0.0 kJ/mol; a = 5.960 Å, b = 6.593 Å, c = 6.632 Å, α = 72.8 °, β = 63.4 °, γ = 77.0 °
   Li: 6 O at 1.97–2.46 Å
   Ni: 6 O at 1.90–2.23 Å
   Sn: 6 O at 2.04–2.06 Å
   O: 1 to 3 Ni at 1.90–2.23 Å, 0 to 2 Sn at 2.04–2.06 Å, 3 Li at 1.97–2.46 Å

c) P-1, 110.5 Å³ per formula unit, energy above the lowest 0.8 kJ/mol; a = 5.958 Å, b = 6.590 Å, c = 6.631 Å, α = 95.3 °, β = 116.6 °, γ = 103.1 °
   Li: 6 O at 1.98–2.45 Å
   Ni: 6 O at 1.89–2.20 Å
   Sn: 6 O at 2.05 Å
   O: 1 to 3 Ni at 1.89–2.20 Å, 3 Li at 1.98–2.45 Å, 0 to 2 Sn at 2.05 Å

---

Crystal structures of Li3Ni2YO6 (±1.9 kcal/mol)

A) P-1, 114.8 Å³ per formula unit, relative energy 6.7 kcal/mol; a = 5.114 Å, b = 5.123 Å, c = 5.221 Å, α = 61.4 °, β = 82.3 °, γ = 73.0 °
   Li (0.509, 0.176, 0.615): 5 O at 1.91–2.27 Å
   Li (0.500, 0.500, 0.000): 6 O at 1.95–2.37 Å
   Y (0.000, 0.000, 0.000): 6 O at 2.19–2.27 Å
   Ni (1.000, 0.336, 0.335): 6 O at 1.92–2.18 Å
   O (0.764, 0.725, 0.960): 2 Ni at 1.92–2.18 Å, 2 Li at 1.95–2.27 Å, 1 Y at 2.19 Å
   O (0.223, 0.559, 0.380): 2 Ni at 1.94 Å, 3 Li at 2.00–2.37 Å, 1 Y at 2.27 Å
   O (0.234, 0.900, 0.658): 3 Li at 1.91–2.20 Å, 2 Ni at 1.92–2.15 Å, 1 Y at 2.20 Å

B) C2/c, 115.2 Å³ per formula unit, relative energy 0.0 kcal/mol; a = 5.207 Å, b = 9.097 Å, c = 9.940 Å, β = 101.9 °
   Li (0.250, 0.250, 0.500): 6 O at 1.98–2.35 Å
   Li (0.276, 0.556, 0.499): 5 O at 1.92–2.37 Å
   Y (0.000, 0.256, 0.750): 6 O at 2.22 Å
   Ni (0.000, 0.411, 0.250): 6 O at 2.07–2.12 Å
   Ni (0.500, 0.579, 0.250): 6 O at 1.91 Å
   O (0.413, 0.731, 0.366): 2 Ni at 1.91–2.11 Å, 2 Li at 1.98–2.28 Å, 1 Y at 2.22 Å
   O (0.157, 0.430, 0.633): 2 Ni at 1.92–2.12 Å, 3 Li at 1.95–2.37 Å, 1 Y at 2.22 Å
   O (0.621, 0.434, 0.138): 3 Li at 1.92–2.35 Å, 2 Ni at 1.92–2.07 Å, 1 Y at 2.22 Å

---

Crystal structures of Li3Ni3FeO8 (±7 meV/atom)

A) Cmc2_1, 127.0 Å³ per formula unit, relative energy 44 meV/atom; a = 5.651 Å, b = 9.778 Å, c = 9.197 Å
   Li: 6 O at 1.91–2.28 Å
   Fe: 6 O at 1.85–1.94 Å
   Ni: 6 O at 1.85–2.06 Å
   O: 2 to 3 Ni at 1.85–2.06 Å, 2 to 3 Li at 1.91–2.28 Å, 0 to 1 Fe at 1.85–1.94 Å
B) C2/m, 134.3 Å³ per formula unit, relative energy 0 meV/atom; a = 10.026 Å, b = 5.638 Å, c = 5.750 Å, β = 124.3 °
   Li: 6 O at 2.05–2.15 Å
   Fe: 6 O at 1.98–2.04 Å
   Ni: 6 O at 1.87–2.09 Å
   O: 2 to 3 Ni at 1.87–2.09 Å, 0 to 1 Fe at 1.98–2.04 Å, 2 to 3 Li at 2.05–2.15 Å
C) R-3, 133.1 Å³ per formula unit, relative energy 21 meV/atom; a = 5.701 Å, c = 14.193 Å
   Li: 6 O at 1.99–2.17 Å
   Fe: 6 O at 1.87 Å
   Ni: 6 O at 1.90–2.08 Å
   O: 2 to 3 Ni at 1.90–2.08 Å, 2 to 3 Li at 1.99–2.17 Å, 0 to 1 Fe at 1.87 Å